## Crystal structures (computed, from a machine-learned potential, ±0.03 eV per atom)

NiRuO3
Space group Imm2 (No. 44), 10 atoms in the conventional cell
Cell: a = 2.894 Å, b = 3.919 Å, c = 9.400 Å
Ni ×2 at 0.5000 0.5000 0.4461; neighbours 6 O at 2.00–2.09 Å
Ru ×2 at 0.5000 0.5000 0.7529; neighbours 6 O at 2.00–2.02 Å
O ×2 at 0.0000 0.5000 0.6062; neighbours 2 Ru at 2.00 Å, 2 Ni at 2.09 Å
O ×2 at 0.5000 0.0000 0.7926; neighbours 2 Ru at 2.00 Å, 2 Ni at 2.04 Å
O ×2 at 0.5000 0.0000 0.4022; neighbours 2 Ni at 2.00 Å, 2 Ru at 2.02 Å
Volume 53.3 Å³ per formula unit, formation energy -4.69 eV per formula unit

NiSm2RuO6
Space group P2_1/c (No. 14), 20 atoms in the conventional cell
Cell: a = 5.308 Å, b = 5.750 Å, c = 9.229 Å, β = 124.92 °
Sm ×4 at 0.7267 0.4253 0.2504; neighbours 9 O at 2.30–3.16 Å
Ni ×2 at 0.0000 0.0000 0.5000; neighbours 6 O at 2.01–2.08 Å
Ru ×2 at 0.5000 0.0000 0.0000; neighbours 6 O at 1.96–2.03 Å
O ×4 at 0.8535 0.0350 0.2458; neighbours 1 Ru at 1.96 Å, 1 Ni at 2.01 Å, 3 Sm at 2.30–3.16 Å
O ×4 at 0.3711 0.6981 0.0544; neighbours 1 Ru at 2.03 Å, 1 Ni at 2.07 Å, 3 Sm at 2.32–2.65 Å
O ×4 at 0.2418 0.1920 0.0520; neighbours 1 Ru at 2.02 Å, 1 Ni at 2.08 Å, 3 Sm at 2.32–2.64 Å
Volume 115.5 Å³ per formula unit, formation energy -25.07 eV per formula unit

NiY2RuO6
Space group P2_1/c (No. 14), 20 atoms in the conventional cell
Cell: a = 5.231 Å, b = 5.705 Å, c = 9.119 Å, β = 124.97 °
Y ×4 at 0.2228 0.0791 0.2492; neighbours 9 O at 2.24–3.18 Å
Ni ×2 at 0.0000 0.5000 0.0000; neighbours 6 O at 2.02–2.07 Å
Ru ×2 at 0.5000 0.5000 0.5000; neighbours 6 O at 1.95–2.02 Å
O ×4 at 0.3751 0.4570 0.2552; neighbours 1 Ru at 1.95 Å, 1 Ni at 2.02 Å, 3 Y at 2.24–3.18 Å
O ×4 at 0.2603 0.8043 0.4400; neighbours 1 Ru at 2.02 Å, 1 Ni at 2.06 Å, 3 Y at 2.26–2.65 Å
O ×4 at 0.1294 0.3106 0.4432; neighbours 1 Ru at 2.01 Å, 1 Ni at 2.07 Å, 3 Y at 2.26–2.62 Å
Volume 111.5 Å³ per formula unit, formation energy -25.76 eV per formula unit

NiSO4
Space group Cmcm (No. 63), 24 atoms in the conventional cell
Cell: a = 5.130 Å, b = 7.809 Å, c = 6.287 Å
Ni ×4 at 0.0000 0.0000 0.5000; neighbours 6 O at 2.00–2.09 Å
S ×4 at 0.5000 0.8524 0.2500; neighbours 4 O at 1.45–1.50 Å
O ×8 at 0.2642 0.0341 0.7500; neighbours 1 S at 1.50 Å, 2 Ni at 2.09 Å
O ×8 at 0.5000 0.2478 0.9437; neighbours 1 S at 1.45 Å, 1 Ni at 2.00 Å
Volume 63.0 Å³ per formula unit, formation energy -9.25 eV per formula unit

Ni2S3O12
Space group Pbca (No. 61), 136 atoms in the conventional cell
Cell: a = 8.158 Å, b = 22.486 Å, c = 8.328 Å
Ni ×8 at 0.0694 0.5674 0.4913; neighbours 6 O at 1.99–2.11 Å
Ni ×8 at 0.6561 0.6872 0.4992; neighbours 6 O at 1.87–2.18 Å
S ×8 at 0.4827 0.8047 0.3278; neighbours 4 O at 1.44–1.51 Å
S ×8 at 0.2283 0.9572 0.3344; neighbours 4 O at 1.44–1.52 Å
S ×8 at 0.3610 0.6319 0.2731; neighbours 4 O at 1.44–1.50 Å
O ×8 at 0.0865 0.9985 0.3736; neighbours 1 S at 1.52 Å
O ×8 at 0.3138 0.7809 0.3632; neighbours 1 S at 1.51 Å, 1 Ni at 1.87 Å
O ×8 at 0.3817 0.9832 0.3991; neighbours 1 S at 1.48 Å, 2 Ni at 2.08–2.11 Å
O ×8 at 0.4912 0.8675 0.3663; neighbours 1 S at 1.45 Å, 1 Ni at 1.99 Å
O ×8 at 0.2307 0.6217 0.3864; neighbours 1 S at 1.44 Å, 1 Ni at 2.00 Å
O ×8 at 0.6079 0.7711 0.4104; neighbours 1 S at 1.44 Å, 1 Ni at 2.06 Å
O ×8 at 0.5097 0.6533 0.3499; neighbours 1 S at 1.45 Å, 1 Ni at 1.88 Å
O ×8 at 0.1763 0.9050 0.4229; neighbours 1 S at 1.45 Å, 1 Ni at 2.18 Å
O ×8 at 0.9889 0.7974 0.3506; neighbours 1 S at 1.50 Å, 1 Ni at 1.88 Å
O ×8 at 0.8207 0.6806 0.3442; neighbours 1 S at 1.50 Å, 1 Ni at 1.87 Å
O ×8 at 0.7574 0.4507 0.3373; neighbours 1 S at 1.44 Å, 1 Ni at 2.05 Å
O ×8 at 0.6011 0.0773 0.3173; neighbours 1 S at 1.47 Å, 1 Ni at 2.02 Å
Volume 191.0 Å³ per formula unit, formation energy -20.98 eV per formula unit

NiS2O8
Space group Pbca (No. 61), 88 atoms in the conventional cell
Cell: a = 8.587 Å, b = 12.519 Å, c = 8.712 Å
Ni ×8 at 0.8965 0.8750 0.3583; neighbours 6 O at 1.87–1.93 Å
S ×8 at 0.5673 0.7794 0.4252; neighbours 4 O at 1.41–1.52 Å
S ×8 at 0.3092 0.5114 0.3460; neighbours 4 O at 1.41–1.51 Å
O ×8 at 0.2970 0.5206 0.5165; neighbours 1 S at 1.49 Å, 1 Ni at 1.90 Å
O ×8 at 0.0073 0.6360 0.4860; neighbours 1 S at 1.41 Å
O ×8 at 0.5272 0.6672 0.4796; neighbours 1 S at 1.52 Å, 1 Ni at 1.88 Å
O ×8 at 0.7413 0.7716 0.4199; neighbours 1 S at 1.50 Å, 1 Ni at 1.93 Å
O ×8 at 0.2793 0.9110 0.3164; neighbours 1 S at 1.49 Å, 1 Ni at 1.88 Å
O ×8 at 0.0248 0.9879 0.2979; neighbours 1 S at 1.51 Å, 1 Ni at 1.87 Å
O ×8 at 0.9913 0.2759 0.2613; neighbours 1 S at 1.51 Å, 1 Ni at 1.89 Å
O ×8 at 0.2644 0.6038 0.2644; neighbours 1 S at 1.41 Å
Volume 117.1 Å³ per formula unit, formation energy -12.15 eV per formula unit

NiS2O12
Space group P1 (No. 1), 15 atoms in the conventional cell
Cell: a = 5.160 Å, b = 5.948 Å, c = 8.527 Å, α = 99.60 °, β = 104.28 °, γ = 109.69 °
Ni ×1 at 0.8264 0.9027 0.9779; neighbours 5 O at 1.67–2.07 Å
S ×1 at 0.3763 0.8138 0.1628; neighbours 4 O at 1.41–1.68 Å
S ×1 at 0.8957 0.4060 0.9095; neighbours 4 O at 1.41–1.58 Å
O ×1 at 0.3112 0.7071 0.2910; neighbours 1 S at 1.41 Å
O ×1 at 0.8418 0.3005 0.7381; neighbours 1 S at 1.41 Å
O ×1 at 0.2287 0.5864 0.9817; neighbours 2 S at 1.58–1.68 Å
O ×1 at 0.7357 0.5576 0.9510; neighbours 1 S at 1.47 Å, 1 Ni at 1.91 Å
O ×1 at 0.2521 0.9909 0.1220; neighbours 1 S at 1.45 Å, 1 Ni at 2.07 Å
O ×1 at 0.8546 0.2313 0.0144; neighbours 1 S at 1.48 Å, 1 Ni at 1.88 Å
O ×1 at 0.3221 0.4199 0.5773; neighbours 1 O at 1.21 Å
O ×1 at 0.7524 0.4536 0.3633; neighbours 1 O at 1.20 Å
O ×1 at 0.8425 0.8795 0.7833; neighbours 1 Ni at 1.67 Å
O ×1 at 0.6793 0.8938 0.1688; neighbours 1 S at 1.46 Å, 1 Ni at 1.96 Å
O ×1 at 0.2040 0.2122 0.4845; neighbours 1 O at 1.21 Å
O ×1 at 0.8770 0.6446 0.4744; neighbours 1 O at 1.20 Å
Volume 229.7 Å³ per formula unit, formation energy -11.44 eV per formula unit

NiSO8
Space group P1 (No. 1), 40 atoms in the conventional cell
Cell: a = 5.487 Å, b = 6.208 Å, c = 16.534 Å, α = 90.10 °, β = 93.48 °, γ = 100.51 °
Ni ×1 at 0.2324 0.2428 0.4975; neighbours 6 O at 1.96–2.21 Å
Ni ×1 at 0.6537 0.6420 0.5439; neighbours 4 O at 1.93–2.05 Å
Ni ×1 at 0.2375 0.2382 0.9708; neighbours 6 O at 1.98–2.36 Å
Ni ×1 at 0.8157 0.8405 0.0195; neighbours 6 O at 1.97–2.28 Å
S ×1 at 0.1568 0.7356 0.4565; neighbours 4 O at 1.42–1.55 Å
S ×1 at 0.7860 0.1655 0.5458; neighbours 4 O at 1.46–1.52 Å
S ×1 at 0.3452 0.7543 0.9722; neighbours 4 O at 1.46–1.52 Å
S ×1 at 0.7078 0.3232 0.0163; neighbours 4 O at 1.45–1.52 Å
O ×1 at 0.9563 0.4323 0.2400; neighbours 1 O at 1.21 Å
O ×1 at 0.9512 0.6774 0.6712; neighbours 1 O at 1.20 Å
O ×1 at 0.5032 0.1631 0.7554; neighbours 1 O at 1.21 Å
O ×1 at 0.5937 0.9482 0.2512; neighbours 1 O at 1.21 Å
O ×1 at 0.3553 0.0758 0.7029; neighbours 1 O at 1.21 Å
O ×1 at 0.7112 0.8530 0.2985; neighbours 1 O at 1.21 Å
O ×1 at 0.1621 0.4910 0.2171; neighbours 1 O at 1.21 Å
O ×1 at 0.9427 0.5610 0.7296; neighbours 1 O at 1.20 Å
O ×1 at 0.3139 0.5721 0.4930; neighbours 1 S at 1.55 Å, 2 Ni at 1.97–2.01 Å
O ×1 at 0.5896 0.3069 0.5530; neighbours 1 S at 1.52 Å, 2 Ni at 2.05–2.08 Å
O ×1 at 0.1581 0.9068 0.9667; neighbours 1 S at 1.52 Å, 2 Ni at 2.02–2.09 Å
O ×1 at 0.8953 0.1711 0.0223; neighbours 1 S at 1.52 Å, 2 Ni at 2.02–2.08 Å
O ×1 at 0.4738 0.6509 0.7512; neighbours 1 O at 1.21 Å
O ×1 at 0.5186 0.3733 0.3482; neighbours 1 O at 1.20 Å
O ×1 at 0.1277 0.0343 0.1770; neighbours 1 O at 1.20 Å
O ×1 at 0.9516 0.0151 0.8105; neighbours 1 O at 1.20 Å
O ×1 at 0.0067 0.8702 0.1463; neighbours 1 O at 1.20 Å, 1 Ni at 2.28 Å
O ×1 at 0.0304 0.1927 0.8407; neighbours 1 O at 1.20 Å, 1 Ni at 2.36 Å
O ×1 at 0.4312 0.5865 0.6821; neighbours 1 O at 1.21 Å
O ×1 at 0.3549 0.2380 0.3730; neighbours 1 O at 1.20 Å, 1 Ni at 2.21 Å
O ×1 at 0.2104 0.7744 0.3743; neighbours 1 S at 1.42 Å
O ×1 at 0.0104 0.2675 0.5943; neighbours 1 S at 1.47 Å, 1 Ni at 2.09 Å
O ×1 at 0.5545 0.8372 0.9223; neighbours 1 S at 1.47 Å, 1 Ni at 2.08 Å
O ×1 at 0.4993 0.2418 0.0666; neighbours 1 S at 1.47 Å, 1 Ni at 2.07 Å
O ×1 at 0.2228 0.9273 0.5109; neighbours 1 S at 1.47 Å, 1 Ni at 1.96 Å
O ×1 at 0.6852 0.9488 0.5768; neighbours 1 S at 1.46 Å, 1 Ni at 1.95 Å
O ×1 at 0.2076 0.5422 0.9433; neighbours 1 S at 1.46 Å, 1 Ni at 1.98 Å
O ×1 at 0.8462 0.5357 0.0437; neighbours 1 S at 1.45 Å, 1 Ni at 1.97 Å
O ×1 at 0.8964 0.6303 0.4653; neighbours 1 S at 1.47 Å, 1 Ni at 1.93 Å
O ×1 at 0.8532 0.1581 0.4615; neighbours 1 S at 1.47 Å, 1 Ni at 2.10 Å
O ×1 at 0.4521 0.7533 0.0558; neighbours 1 S at 1.47 Å, 1 Ni at 2.09 Å
O ×1 at 0.5992 0.3213 0.9327; neighbours 1 S at 1.47 Å, 1 Ni at 2.09 Å
Volume 138.2 Å³ per formula unit, formation energy -8.44 eV per formula unit